Relaxed crystal structures (computed, ±0.03 eV per atom)

### SnW2O8
Space group P2/c (No. 13), 22 atoms in the conventional cell
Cell: a = 4.909 Å, b = 5.785 Å, c = 10.538 Å, β = 117.45 °
Sn ×2 at 0.0000 0.3282 0.7500; neighbours 6 O at 2.02–2.07 Å
W ×4 at 0.2215 0.1796 0.4838; neighbours 6 O at 1.77–2.23 Å
O ×4 at 0.7795 0.3449 0.8707; neighbours 1 W at 1.81 Å, 1 Sn at 2.02 Å
O ×4 at 0.3180 0.8960 0.3941; neighbours 2 W at 2.05 Å, 1 Sn at 2.06 Å
O ×4 at 0.2597 0.5995 0.8761; neighbours 1 W at 1.78 Å, 1 Sn at 2.07 Å
O ×4 at 0.8283 0.8916 0.8871; neighbours 2 W at 1.77–2.23 Å
Volume 132.8 Å³ per formula unit, formation energy -22.96 eV per formula unit

### Sn5W8O23
Space group P1 (No. 1), 72 atoms in the conventional cell
Cell: a = 7.727 Å, b = 7.771 Å, c = 18.871 Å, α = 89.75 °, β = 89.86 °, γ = 60.23 °
Sn: neighbours 3 to 4 O at 2.07–2.92 Å
W: neighbours 6 O at 1.74–2.30 Å, 0 to 2 W at 2.52–2.68 Å
O: neighbours 0 to 3 Sn at 2.07–2.92 Å, 0 to 6 W at 1.74–2.30 Å
Volume 491.8 Å³ per formula unit, formation energy -63.90 eV per formula unit

### YSn2O4
Space group P1 (No. 1), 14 atoms in the conventional cell
Cell: a = 5.646 Å, b = 6.606 Å, c = 6.676 Å, α = 61.34 °, β = 67.39 °, γ = 89.92 °
Y ×1 at 0.9987 0.9322 0.0452; neighbours 7 O at 2.22–3.07 Å
Y ×1 at 0.2652 0.7669 0.4860; neighbours 8 O at 2.26–2.66 Å
Sn ×1 at 0.1131 0.3582 0.2594; neighbours 4 O at 2.14–2.32 Å, 1 Sn at 2.77 Å
Sn ×1 at 0.5976 0.3981 0.2669; neighbours 4 O at 2.11–2.76 Å, 1 Sn at 2.77 Å
Sn ×1 at 0.6231 0.3016 0.7784; neighbours 4 O at 2.01–2.54 Å
Sn ×1 at 0.6534 0.8544 0.7390; neighbours 5 O at 2.02–2.13 Å
O ×1 at 0.6151 0.7647 0.1033; neighbours 2 Sn at 2.11–2.13 Å, 2 Y at 2.24–2.57 Å
O ×1 at 0.2625 0.1193 0.1192; neighbours 2 Sn at 2.14–2.21 Å, 2 Y at 2.27–2.44 Å
O ×1 at 0.6695 0.9473 0.3925; neighbours 2 Sn at 2.05–2.76 Å, 2 Y at 2.28–2.40 Å
O ×1 at 0.0107 0.6121 0.3718; neighbours 2 Sn at 2.14–2.54 Å, 2 Y at 2.22–2.30 Å
O ×1 at 0.0261 0.0199 0.6082; neighbours 2 Sn at 2.02–2.19 Å, 2 Y at 2.39–2.63 Å
O ×1 at 0.3771 0.4123 0.6161; neighbours 2 Sn at 2.01–2.23 Å, 2 Y at 2.26–3.07 Å
O ×1 at 0.7715 0.5426 0.8343; neighbours 3 Sn at 2.04–2.32 Å, 1 Y at 2.66 Å
O ×1 at 0.2663 0.7203 0.8797; neighbours 2 Sn at 2.02–2.32 Å, 2 Y at 2.38–2.50 Å
Volume 98.2 Å³ per formula unit, formation energy -15.71 eV per formula unit

### YSnO3
Space group P2_1/c (No. 14), 20 atoms in the conventional cell
Cell: a = 5.480 Å, b = 5.724 Å, c = 10.316 Å, β = 120.11 °
Y ×4 at 0.7169 0.5581 0.2503; neighbours 6 O at 2.23–2.46 Å
Sn ×2 at 0.0000 0.0000 0.5000; neighbours 6 O at 2.27–2.86 Å
Sn ×2 at 0.5000 0.5000 0.5000; neighbours 6 O at 2.01–2.12 Å
O ×4 at 0.4262 0.2209 0.6040; neighbours 2 Sn at 2.07–2.39 Å, 2 Y at 2.23–2.38 Å
O ×4 at 0.6916 0.3042 0.4148; neighbours 2 Sn at 2.01–2.27 Å, 2 Y at 2.29–2.46 Å
O ×4 at 0.1282 0.0953 0.7996; neighbours 2 Sn at 2.12–2.86 Å, 2 Y at 2.23–2.31 Å
Volume 70.0 Å³ per formula unit, formation energy -13.47 eV per formula unit

Relaxed crystal structures (±0.7 kcal/mol per atom)

### YbSnO3
Space group Pm-3m (No. 221), 5 atoms in the conventional cell
Cell: a = 4.004 Å
Yb ×1 at 0.0000 0.0000 0.0000; neighbours 12 O at 2.83 Å
Sn ×1 at 0.5000 0.5000 0.5000; neighbours 6 O at 2.00 Å
O ×3 at 0.5000 0.5000 0.0000; neighbours 2 Sn at 2.00 Å, 4 Yb at 2.83 Å
Volume 64.2 Å³ per formula unit, formation energy -278 kcal/mol
Same arrangement of atoms: SrMoO3, NaTiO3, KCaCl3, LuGaO3

### ZnSnO2
Space group P-1 (No. 2), 16 atoms in the conventional cell
Cell: a = 3.112 Å, b = 8.442 Å, c = 10.473 Å, α = 111.36 °, β = 93.15 °, γ = 97.96 °
Zn ×2 at 0.9319 0.1522 0.8128; neighbours 4 O at 1.93–2.13 Å
Zn ×2 at 0.4373 0.5015 0.1258; neighbours 3 O at 1.97–2.04 Å
Sn ×2 at 0.1910 0.8460 0.8682; neighbours 6 O at 1.95–2.17 Å
Sn ×2 at 0.5987 0.8098 0.4690; neighbours 2 O at 2.19–2.88 Å
O ×2 at 0.3057 0.1021 0.2370; neighbours 1 Zn at 2.03 Å, 3 Sn at 2.04–2.88 Å
O ×2 at 0.0857 0.5961 0.8118; neighbours 1 Sn at 1.95 Å, 2 Zn at 1.97 Å
O ×2 at 0.7243 0.8778 0.0184; neighbours 1 Zn at 2.13 Å, 3 Sn at 2.14–2.17 Å
O ×2 at 0.4570 0.2424 0.7525; neighbours 3 Zn at 1.93–2.04 Å, 1 Sn at 2.19 Å
Volume 63.0 Å³ per formula unit, formation energy -128 kcal/mol

### ZnSn4O6
Space group P1 (No. 1), 22 atoms in the conventional cell
Cell: a = 3.279 Å, b = 6.305 Å, c = 16.613 Å, α = 89.31 °, β = 87.35 °, γ = 74.98 °
Zn ×1 at 0.8127 0.5974 0.7281; neighbours 5 O at 2.02–2.34 Å
Zn ×1 at 0.4078 0.4023 0.2282; neighbours 5 O at 2.02–2.33 Å
Sn ×1 at 0.8856 0.2552 0.0372; neighbours 4 O at 2.16–2.56 Å
Sn ×1 at 0.5023 0.1174 0.6514; neighbours 5 O at 2.03–2.73 Å, 1 Sn at 2.75 Å
Sn ×1 at 0.2205 0.6766 0.9032; neighbours 3 O at 2.11–2.15 Å
Sn ×1 at 0.6322 0.8446 0.3161; neighbours 4 O at 2.00–2.12 Å, 1 Sn at 2.75 Å
Sn ×1 at 0.8952 0.3231 0.4032; neighbours 3 O at 2.11–2.15 Å
Sn ×1 at 0.1406 0.7449 0.5371; neighbours 4 O at 2.16–2.56 Å
Sn ×1 at 0.6194 0.8823 0.1514; neighbours 5 O at 2.03–2.74 Å, 1 Sn at 2.75 Å
Sn ×1 at 0.4789 0.1554 0.8161; neighbours 4 O at 2.00–2.12 Å, 1 Sn at 2.75 Å
O ×1 at 0.5223 0.9817 0.5403; neighbours 3 Sn at 2.03–2.19 Å
O ×1 at 0.5035 0.0182 0.0404; neighbours 3 Sn at 2.03–2.19 Å
O ×1 at 0.6604 0.8207 0.8424; neighbours 3 Sn at 2.09–2.12 Å, 1 Zn at 2.34 Å
O ×1 at 0.8377 0.1728 0.1634; neighbours 1 Zn at 2.02 Å, 3 Sn at 2.15–2.74 Å
O ×1 at 0.4785 0.1794 0.3423; neighbours 3 Sn at 2.09–2.12 Å, 1 Zn at 2.33 Å
O ×1 at 0.0111 0.8275 0.6632; neighbours 1 Zn at 2.02 Å, 3 Sn at 2.15–2.73 Å
O ×1 at 0.9488 0.1867 0.8850; neighbours 3 Sn at 2.00–2.56 Å
O ×1 at 0.2212 0.6768 0.1416; neighbours 2 Sn at 2.06–2.08 Å, 1 Zn at 2.22 Å
O ×1 at 0.1331 0.8138 0.3850; neighbours 3 Sn at 2.00–2.56 Å
O ×1 at 0.8993 0.3231 0.6415; neighbours 2 Sn at 2.06 Å, 1 Zn at 2.21 Å
O ×1 at 0.3470 0.4970 0.7914; neighbours 2 Zn at 2.04 Å, 2 Sn at 2.12–2.15 Å
O ×1 at 0.8417 0.5032 0.2915; neighbours 2 Zn at 2.04 Å, 2 Sn at 2.12–2.15 Å
Volume 165.7 Å³ per formula unit, formation energy -378 kcal/mol

### Zn3Sn2O7
Space group Cmc2_1 (No. 36), 48 atoms in the conventional cell
Cell: a = 18.666 Å, b = 5.303 Å, c = 5.295 Å
Zn ×4 at 0.5000 0.7470 0.7244; neighbours 4 O at 1.99–2.11 Å
Zn ×8 at 0.7961 0.2763 0.7935; neighbours 4 O at 1.98–2.04 Å
Sn ×8 at 0.6036 0.2527 0.7550; neighbours 6 O at 2.02–2.10 Å
O ×8 at 0.7946 0.6316 0.6667; neighbours 3 Zn at 1.98–2.04 Å, 1 Sn at 2.06 Å
O ×8 at 0.8652 0.9184 0.0808; neighbours 1 Zn at 2.00 Å, 2 Sn at 2.02–2.06 Å
O ×8 at 0.9253 0.4200 0.9283; neighbours 1 Zn at 1.99 Å, 2 Sn at 2.03–2.06 Å
O ×4 at 0.0000 0.8790 0.8468; neighbours 2 Zn at 2.06–2.11 Å, 2 Sn at 2.10 Å
Volume 131.0 Å³ per formula unit, formation energy -516 kcal/mol